Lowest-energy products of mixtures of solids, 0 K (computed)

CaTe + Pb: no products of lower energy found

Dy2Se3 + 2 Gd ⟶ Dy + DySe + 2 GdSe
Formation energies (eV): Dy2Se3 -10.85; Gd 0.00; Dy 0.00; DySe -4.10; GdSe -4.11.
ΔE = 1×(0.00) + 1×(-4.10) + 2×(-4.11) − 1×(-10.85) − 2×(0.00) = -1.47 ± 0.3 eV

AcBr3 + GaBr3: no products of lower energy found

3 TiF4 + 4 Sc ⟶ 3 Ti + 4 ScF3
Formation energies (eV): TiF4 -17.333; Sc 0.000; Ti 0.000; ScF3 -17.129.
ΔE = 3×(0.000) + 4×(-17.129) − 3×(-17.333) − 4×(0.000) ≈ -16.52 ± 0.4 eV

OsO2 + B2O3: no products of lower energy found

HCl + EuCl3: no products of lower energy found